# Relaxed crystal structures (computed, ±1.2 kcal/mol per atom)

### H2SO4
Space group C2 (No. 5), 28 atoms in the conventional cell
Cell: a = 8.306 Å, b = 4.541 Å, c = 8.988 Å, β = 117.49 °
H ×4 at 0.6172 0.8705 0.8850; neighbours 1 O at 0.99 Å
H ×4 at 0.2321 0.1256 0.6145; neighbours 1 O at 0.99 Å
S ×2 at 0.0000 0.8537 0.5000; neighbours 4 O at 1.42–1.54 Å
S ×2 at 0.0000 0.0991 0.0000; neighbours 4 O at 1.42–1.54 Å
O ×4 at 0.4084 0.1930 0.5743; neighbours 1 S at 1.42 Å
O ×4 at 0.9948 0.3034 0.8617; neighbours 1 H at 0.99 Å, 1 S at 1.54 Å
O ×4 at 0.1332 0.0579 0.6381; neighbours 1 H at 0.99 Å, 1 S at 1.54 Å
O ×4 at 0.8341 0.9386 0.9262; neighbours 1 S at 1.42 Å
Volume 75.2 Å³ per formula unit, formation energy -207 kcal/mol

---

### InNb3Si3S3O24
Space group P1 (No. 1), 102 atoms in the conventional cell
Cell: a = 8.701 Å, b = 8.730 Å, c = 22.102 Å, α = 89.05 °, β = 89.35 °, γ = 60.28 °
Nb: neighbours 6 O at 1.80–2.23 Å
In: neighbours 6 O at 1.99–2.41 Å
Si: neighbours 4 O at 1.55–1.70 Å
S: neighbours 4 O at 1.43–1.53 Å
O: neighbours 0 to 1 S at 1.43–1.53 Å, 0 to 1 In at 1.99–2.41 Å, 0 to 1 Si at 1.55–1.70 Å, 0 to 1 Nb at 1.80–2.23 Å
Volume 485.9 Å³ per formula unit, formation energy -1823 kcal/mol